## Relaxed crystal structures (computed, ±5 kJ/mol per atom)

### K2BiAuBr6
Space group Fm-3m (No. 225), 40 atoms in the conventional cell
Cell: a = 11.096 Å
K ×8 at 0.7500 0.2500 0.2500; neighbours 12 Br at 3.92 Å
Bi ×4 at 0.5000 0.5000 0.0000; neighbours 6 Br at 2.82 Å
Au ×4 at 0.0000 0.0000 0.5000; neighbours 6 Br at 2.72 Å
Br ×24 at 0.7545 0.0000 0.5000; neighbours 1 Au at 2.72 Å, 1 Bi at 2.82 Å, 4 K at 3.92 Å
Volume 341.5 Å³ per formula unit, formation energy -947 kJ/mol
Same arrangement of atoms: Rb2CuMoBr6, Na2LiAlH6, K2LiMoCl6, Cs2NaAsF6

---

### HoScRh8B8
Space group P-4m2 (No. 115), 18 atoms in the conventional cell
Cell: a = 5.269 Å, c = 7.319 Å
Ho ×1 at 0.0000 0.0000 0.5000; neighbours 12 Rh at 2.92–3.15 Å, 12 B at 2.98–3.11 Å
Sc ×1 at 0.5000 0.5000 0.0000; neighbours 12 Rh at 2.87–3.13 Å, 12 B at 2.99–3.11 Å
B ×4 at 0.8303 0.5000 0.6471; neighbours 1 B at 1.79 Å, 5 Rh at 2.18–2.22 Å, 2 Ho at 2.98 Å, 1 Sc at 3.11 Å
B ×4 at 0.0000 0.3285 0.1471; neighbours 1 B at 1.81 Å, 5 Rh at 2.17 Å, 2 Sc at 2.99 Å, 1 Ho at 3.11 Å
Rh ×4 at 0.2524 0.5000 0.3496; neighbours 5 B at 2.18–2.22 Å, 6 Rh at 2.61–3.03 Å, 1 Sc at 2.87 Å, 2 Ho at 3.15 Å
Rh ×4 at 0.0000 0.7501 0.8554; neighbours 5 B at 2.17–2.20 Å, 6 Rh at 2.63–3.03 Å, 1 Ho at 2.92 Å, 2 Sc at 3.13 Å
Volume 203.2 Å³ per formula unit, formation energy -958 kJ/mol
Same arrangement of atoms: YThRh8B8, ThScRh8B8

---

### NdCuSb2
Space group P4/nmm (No. 129), 8 atoms in the conventional cell, origin choice 2
Cell: a = 4.288 Å, c = 10.052 Å
Nd ×2 at 0.7500 0.7500 0.2512; neighbours 9 Sb at 3.18–4.08 Å, 4 Cu at 3.31 Å, 4 Nd at 4.29 Å
Cu ×2 at 0.2500 0.7500 0.0000; neighbours 4 Sb at 2.65 Å, 4 Cu at 3.03 Å, 4 Nd at 3.31 Å
Sb ×2 at 0.7500 0.7500 0.8451; neighbours 4 Cu at 2.65 Å, 5 Nd at 3.18–4.08 Å
Sb ×2 at 0.2500 0.7500 0.5000; neighbours 4 Sb at 3.03 Å, 4 Nd at 3.29 Å
Volume 92.4 Å³ per formula unit, formation energy -332 kJ/mol
Same arrangement of atoms: CeCuSb2, DyCuSb2, PrCuSb2, NdPdSb2